# Polymorphs of SrCa7Mn8O21 (calculated, ±20 kJ/mol)

a) P1, 436.5 Å³ per formula unit, relative energy 0.0 kJ/mol; a = 10.735 Å, b = 10.751 Å, c = 15.132 Å, α = 90.3 °, β = 90.2 °, γ = 90.7 °
   Sr: 8 to 11 O at 2.40–3.35 Å
   Ca: 6 to 12 O at 2.22–3.14 Å
   Mn: 4 to 6 O at 1.79–2.31 Å
   O: 2 Mn at 1.79–2.31 Å, 1 to 4 Ca at 2.22–3.14 Å, 0 to 3 Sr at 2.40–3.35 Å
b) P1, 432.5 Å³ per formula unit, relative energy 13.0 kJ/mol; a = 7.441 Å, b = 7.474 Å, c = 7.792 Å, α = 90.0 °, β = 93.4 °, γ = 90.1 °
   Sr: 10 O at 2.48–3.14 Å
   Ca: 8 to 11 O at 2.22–3.14 Å
   Mn: 4 to 6 O at 1.76–2.21 Å
   O: 2 Mn at 1.76–2.21 Å, 2 to 4 Ca at 2.22–3.14 Å, 0 to 1 Sr at 2.48–3.14 Å